## Mixtures of solids and their lowest-energy products at 0 K (computed)

Tb2O3 + 3 B2O3 = 2 TbB3O6   -2.72 ± 0.3 eV
2 MnO2 + Sn = Mn2SnO4   -3.36 ± 0.14 eV
UCl6 + 2 Ac = U + 2 AcCl3   -11.66 ± 0.18 eV